# Crystal structure (calculated, machine-learned potential, ±0.7 kcal/mol per atom)

MgCoBiO5
Space group P2_1/c (No. 14), 64 atoms in the conventional cell
Cell: a = 5.297 Å, b = 14.656 Å, c = 10.723 Å, β = 90.38 °
Mg ×4 at 0.5574 0.5301 0.8619
Mg ×4 at 0.0397 0.5271 0.6424
Co ×4 at 0.0673 0.3979 0.8872
Co ×4 at 0.4623 0.6000 0.3826
Bi ×4 at 0.9217 0.7623 0.3533
Bi ×4 at 0.5827 0.2204 0.8422
O ×4 at 0.2457 0.3164 0.7894
O ×4 at 0.6895 0.9554 0.5375
O ×4 at 0.7888 0.0529 0.0281
O ×4 at 0.6020 0.8406 0.3172
O ×4 at 0.9170 0.1508 0.7793
O ×4 at 0.2599 0.6911 0.3009
O ×4 at 0.3932 0.4900 0.7000
O ×4 at 0.8980 0.1780 0.4949
O ×4 at 0.8800 0.0263 0.3001
O ×4 at 0.2861 0.3337 0.5348
Volume 104.1 Å³ per formula unit, formation energy -244 kcal/mol